Relaxed crystal structure (calculated, machine-learned potential, ±0.03 eV per atom)

PrIO9
Space group Pnma (No. 62), 44 atoms in the conventional cell
Cell: a = 9.763 Å, b = 7.092 Å, c = 9.225 Å
Pr ×4 at 0.8989 0.2500 0.4802
I ×4 at 0.7297 0.2500 0.1508
O ×8 at 0.6042 0.0707 0.0856
O ×8 at 0.3155 0.0707 0.2246
O ×4 at 0.6994 0.2500 0.6784
O ×4 at 0.9897 0.2500 0.7567
O ×4 at 0.0744 0.2500 0.8592
O ×4 at 0.3494 0.2500 0.4906
O ×4 at 0.6493 0.2500 0.3495
Volume 159.7 Å³ per formula unit, formation energy -6.43 eV per formula unit